# Relaxed crystal structures (calculated, machine-learned potential, ±0.03 eV per atom)

### Ca4Mn3TiO12
Space group P4/mmm (No. 123), 20 atoms in the conventional cell
Cell: a = 7.499 Å, c = 3.760 Å
Ca ×4 at 0.7536 0.7536 0.5000; neighbours 12 O at 2.61–2.69 Å
Ti ×1 at 0.5000 0.5000 0.0000; neighbours 6 O at 1.88–1.91 Å
Mn ×2 at 0.5000 0.0000 0.0000; neighbours 6 O at 1.84–1.88 Å
Mn ×1 at 0.0000 0.0000 0.0000; neighbours 6 O at 1.87 Å
O ×4 at 0.5000 0.7546 0.0000; neighbours 1 Mn at 1.84 Å, 1 Ti at 1.91 Å, 4 Ca at 2.67 Å
O ×4 at 0.0000 0.7506 0.0000; neighbours 2 Mn at 1.87 Å, 4 Ca at 2.64 Å
O ×1 at 0.5000 0.5000 0.5000; neighbours 2 Ti at 1.88 Å, 4 Ca at 2.69 Å
O ×2 at 0.5000 0.0000 0.5000; neighbours 2 Mn at 1.88 Å, 4 Ca at 2.65 Å
O ×1 at 0.0000 0.0000 0.5000; neighbours 2 Mn at 1.88 Å, 4 Ca at 2.61 Å
Volume 211.4 Å³ per formula unit, formation energy -54.30 eV per formula unit

---

### Ca8Mn6Ti2O21
Space group P1 (No. 1), 37 atoms in the conventional cell
Cell: a = 7.514 Å, b = 7.553 Å, c = 7.764 Å, α = 88.80 °, β = 89.61 °, γ = 89.96 °
Ca ×1 at 0.2282 0.2547 0.2475; neighbours 9 O at 2.28–3.03 Å
Ca ×1 at 0.2444 0.2633 0.7050; neighbours 8 O at 2.28–2.91 Å
Ca ×1 at 0.2335 0.7228 0.2602; neighbours 9 O at 2.35–3.05 Å
Ca ×1 at 0.2336 0.7207 0.7348; neighbours 10 O at 2.32–3.13 Å
Ca ×1 at 0.7552 0.2697 0.2383; neighbours 9 O at 2.29–3.12 Å
Ca ×1 at 0.7620 0.2801 0.7144; neighbours 9 O at 2.42–3.09 Å
Ca ×1 at 0.7391 0.7500 0.2881; neighbours 7 O at 2.27–2.82 Å
Ca ×1 at 0.7593 0.7322 0.7443; neighbours 10 O at 2.29–3.11 Å
Ti ×1 at 0.9941 0.0045 0.9913; neighbours 5 O at 1.78–1.95 Å
Ti ×1 at 0.4913 0.9890 0.0208; neighbours 5 O at 1.78–2.07 Å
Mn ×1 at 0.9967 0.0049 0.5071; neighbours 5 O at 1.86–2.06 Å
Mn ×1 at 0.9942 0.4997 0.9980; neighbours 6 O at 1.94–2.11 Å
Mn ×1 at 0.9945 0.5021 0.4865; neighbours 6 O at 1.86–2.00 Å
Mn ×1 at 0.4960 0.0013 0.5106; neighbours 5 O at 1.89–2.19 Å
Mn ×1 at 0.4890 0.4947 0.9980; neighbours 5 O at 1.86–2.09 Å
Mn ×1 at 0.4924 0.5018 0.5045; neighbours 5 O at 1.86–1.98 Å
O ×1 at 0.9945 0.0577 0.7668; neighbours 1 Ti at 1.78 Å, 1 Mn at 2.06 Å, 4 Ca at 2.45–3.13 Å
O ×1 at 0.9537 0.5427 0.2527; neighbours 2 Mn at 1.86–2.03 Å, 4 Ca at 2.27–3.00 Å
O ×1 at 0.0241 0.4698 0.7292; neighbours 2 Mn at 1.91–2.11 Å, 4 Ca at 2.28–2.81 Å
O ×1 at 0.7572 0.9925 0.0881; neighbours 2 Ti at 1.93–2.07 Å, 2 Ca at 2.38–2.42 Å
O ×1 at 0.4877 0.9842 0.7920; neighbours 1 Ti at 1.78 Å, 1 Mn at 2.19 Å, 4 Ca at 2.80–3.09 Å
O ×1 at 0.4463 0.4970 0.7564; neighbours 2 Mn at 1.91–1.98 Å, 4 Ca at 2.33–2.95 Å
O ×1 at 0.2332 0.9818 0.0842; neighbours 2 Ti at 1.95–2.00 Å, 2 Ca at 2.36–2.44 Å
O ×1 at 0.2492 0.0469 0.4873; neighbours 2 Mn at 1.89–1.93 Å, 4 Ca at 2.38–3.09 Å
O ×1 at 0.2469 0.5063 0.0480; neighbours 2 Mn at 1.86–1.94 Å, 3 Ca at 2.35–2.90 Å
O ×1 at 0.2542 0.4679 0.4497; neighbours 2 Mn at 1.86–1.99 Å, 4 Ca at 2.28–2.96 Å
O ×1 at 0.7445 0.9568 0.5079; neighbours 2 Mn at 1.90–1.93 Å, 4 Ca at 2.34–3.12 Å
O ×1 at 0.7375 0.4811 0.9593; neighbours 2 Mn at 1.89–1.96 Å, 3 Ca at 2.46–2.67 Å
O ×1 at 0.7367 0.5364 0.5243; neighbours 2 Mn at 1.86–1.97 Å, 4 Ca at 2.29–3.03 Å
O ×1 at 0.9986 0.2475 0.0510; neighbours 1 Ti at 1.90 Å, 1 Mn at 1.94 Å, 2 Ca at 2.31–2.34 Å
O ×1 at 0.9597 0.2435 0.4540; neighbours 2 Mn at 1.86–1.99 Å, 4 Ca at 2.29–2.91 Å
O ×1 at 0.9936 0.7531 0.9484; neighbours 1 Ti at 1.93 Å, 1 Mn at 1.94 Å, 3 Ca at 2.38–3.03 Å
O ×1 at 0.0335 0.7615 0.5114; neighbours 2 Mn at 1.86–2.00 Å, 4 Ca at 2.32–2.82 Å
O ×1 at 0.4912 0.2308 0.0849; neighbours 1 Ti at 1.90 Å, 1 Mn at 2.09 Å, 2 Ca at 2.34 Å
O ×1 at 0.5408 0.2496 0.4920; neighbours 2 Mn at 1.91–1.94 Å, 4 Ca at 2.42–3.03 Å
O ×1 at 0.5062 0.7463 0.0908; neighbours 1 Ti at 1.90 Å, 1 Mn at 2.05 Å, 2 Ca at 2.33–2.43 Å
O ×1 at 0.4574 0.7551 0.4722; neighbours 2 Mn at 1.91–1.94 Å, 4 Ca at 2.38–3.11 Å
Volume 440.5 Å³ per formula unit, formation energy -103.18 eV per formula unit

---

### Ca2MnTiO6
Space group P2_1/c (No. 14), 20 atoms in the conventional cell
Cell: a = 5.295 Å, b = 5.342 Å, c = 9.181 Å, β = 125.13 °
Ca ×4 at 0.7572 0.5363 0.2505; neighbours 10 O at 2.34–2.98 Å
Ti ×2 at 0.5000 0.5000 0.5000; neighbours 6 O at 1.94 Å
Mn ×2 at 0.0000 0.5000 0.0000; neighbours 6 O at 1.89 Å
O ×4 at 0.2487 0.7903 0.4645; neighbours 1 Mn at 1.89 Å, 1 Ti at 1.94 Å, 3 Ca at 2.36–2.62 Å
O ×4 at 0.1735 0.2159 0.9650; neighbours 1 Mn at 1.89 Å, 1 Ti at 1.94 Å, 3 Ca at 2.36–2.60 Å
O ×4 at 0.6856 0.9866 0.2533; neighbours 1 Mn at 1.89 Å, 1 Ti at 1.94 Å, 4 Ca at 2.34–2.98 Å
Volume 106.2 Å³ per formula unit, formation energy -30.09 eV per formula unit

---

### Ca2MnTiO6
Space group I4/m (No. 87), 20 atoms in the conventional cell
Cell: a = 5.275 Å, c = 7.639 Å
Ca ×4 at 0.0000 0.5000 0.2500; neighbours 12 O at 2.41–2.96 Å
Ti ×2 at 0.0000 0.0000 0.0000; neighbours 6 O at 1.93 Å
Mn ×2 at 0.0000 0.0000 0.5000; neighbours 6 O at 1.88 Å
O ×4 at 0.0000 0.0000 0.2535; neighbours 1 Mn at 1.88 Å, 1 Ti at 1.94 Å, 4 Ca at 2.64 Å
O ×8 at 0.2010 0.6943 0.0000; neighbours 1 Mn at 1.88 Å, 1 Ti at 1.93 Å, 4 Ca at 2.41–2.96 Å
Volume 106.3 Å³ per formula unit, formation energy -29.97 eV per formula unit
Same arrangement of atoms: Sr2NiReO6, Sr2MgOsO6, Sr2CoMoO6, Sr2GaNbO6

---

### Ca8Mn5Ti3O24
Space group P4/mmm (No. 123), 40 atoms in the conventional cell
Cell: a = 7.540 Å, c = 7.525 Å
Ca ×8 at 0.7482 0.7482 0.7444; neighbours 12 O at 2.62–2.70 Å
Ti ×1 at 0.0000 0.0000 0.0000; neighbours 6 O at 1.89–1.92 Å
Ti ×2 at 0.0000 0.5000 0.0000; neighbours 6 O at 1.88–1.92 Å
Mn ×1 at 0.0000 0.0000 0.5000; neighbours 6 O at 1.84–1.89 Å
Mn ×2 at 0.0000 0.5000 0.5000; neighbours 6 O at 1.84–1.89 Å
Mn ×1 at 0.5000 0.5000 0.0000; neighbours 6 O at 1.85–1.89 Å
Mn ×1 at 0.5000 0.5000 0.5000; neighbours 6 O at 1.87 Å
O ×4 at 0.0000 0.7495 0.0000; neighbours 2 Ti at 1.88 Å, 4 Ca at 2.70 Å
O ×4 at 0.0000 0.7497 0.5000; neighbours 2 Mn at 1.88 Å, 4 Ca at 2.64 Å
O ×4 at 0.5000 0.7459 0.0000; neighbours 1 Mn at 1.85 Å, 1 Ti at 1.92 Å, 4 Ca at 2.68 Å
O ×4 at 0.5000 0.7496 0.5000; neighbours 2 Mn at 1.88 Å, 4 Ca at 2.62 Å
O ×2 at 0.0000 0.0000 0.7450; neighbours 1 Mn at 1.84 Å, 1 Ti at 1.92 Å, 4 Ca at 2.68 Å
O ×4 at 0.0000 0.5000 0.7451; neighbours 1 Mn at 1.84 Å, 1 Ti at 1.92 Å, 4 Ca at 2.67 Å
O ×2 at 0.5000 0.5000 0.7489; neighbours 2 Mn at 1.87–1.89 Å, 4 Ca at 2.65 Å
Volume 427.8 Å³ per formula unit, formation energy -113.24 eV per formula unit

---

### Ca4Mn3TiO10
Space group P1 (No. 1), 72 atoms in the conventional cell
Cell: a = 5.544 Å, b = 10.910 Å, c = 15.045 Å, α = 89.16 °, β = 89.29 °, γ = 88.37 °
Ca: neighbours 7 to 9 O at 2.17–3.12 Å
Ti: neighbours 4 to 6 O at 1.76–2.43 Å
Mn: neighbours 4 to 6 O at 1.85–2.26 Å
O: neighbours 0 to 2 Mn at 1.85–2.26 Å, 2 to 4 Ca at 2.17–3.12 Å, 0 to 2 Ti at 1.76–2.43 Å
Volume 227.4 Å³ per formula unit, formation energy -49.92 eV per formula unit